Relaxed crystal structures (computed, ±0.05 eV per atom)

### TmPO4
Space group I4_1/amd (No. 141), 24 atoms in the conventional cell, origin choice 2
Cell: a = 6.821 Å, c = 5.965 Å
Tm ×4 at 0.0000 0.2500 0.8750
P ×4 at 0.5000 0.2500 0.1250
O ×16 at 0.5000 0.5743 0.7139
Volume 69.4 Å³ per formula unit, formation energy -20.45 eV per formula unit
Same arrangement of atoms: DyPO4, TbVO4, TmVO4, LuPO4

### MgLa4Ti4O10
Space group P1 (No. 1), 19 atoms in the conventional cell
Cell: a = 5.627 Å, b = 5.915 Å, c = 8.596 Å, α = 71.87 °, β = 72.90 °, γ = 84.01 °
La ×1 at 0.0916 0.5957 0.7411
La ×1 at 0.8776 0.3772 0.2489
La ×1 at 0.7531 0.2330 0.6841
La ×1 at 0.3324 0.7898 0.2750
Mg ×1 at 0.4301 0.8660 0.8251
Ti ×1 at 0.9562 0.9855 0.0125
Ti ×1 at 0.4562 0.3999 0.0172
Ti ×1 at 0.3327 0.1618 0.5005
Ti ×1 at 0.6976 0.8109 0.4995
O ×1 at 0.2273 0.1551 0.0774
O ×1 at 0.8067 0.3142 0.9876
O ×1 at 0.1793 0.6671 0.0064
O ×1 at 0.7104 0.8602 0.9212
O ×1 at 0.1795 0.1379 0.7591
O ×1 at 0.7986 0.8242 0.2450
O ×1 at 0.5589 0.5744 0.7557
O ×1 at 0.4335 0.3846 0.2581
O ×1 at 0.0202 0.0061 0.4840
O ×1 at 0.0149 0.5297 0.4872
Volume 259.8 Å³ per formula unit, formation energy -53.75 eV per formula unit

### K2LaH4N5O17
Space group Fdd2 (No. 43), 232 atoms in the conventional cell
Cell: a = 11.156 Å, b = 21.214 Å, c = 12.175 Å
K ×16 at 0.3083 0.6463 0.4804
La ×8 at 0.2500 0.7500 0.9999
H ×16 at 0.7133 0.6028 0.4600
H ×16 at 0.8150 0.6080 0.5422
N ×16 at 0.0150 0.7405 0.5612
N ×16 at 0.3077 0.6748 0.7889
N ×8 at 0.2500 0.7500 0.2567
O ×16 at 0.9375 0.7004 0.5921
O ×16 at 0.4747 0.2895 0.5145
O ×16 at 0.1218 0.7323 0.5757
O ×16 at 0.3915 0.6910 0.8515
O ×16 at 0.2019 0.6884 0.8188
O ×16 at 0.3270 0.6467 0.7027
O ×16 at 0.7896 0.2962 0.2030
O ×8 at 0.2500 0.7500 0.3578
O ×16 at 0.7373 0.6263 0.5248
Volume 360.2 Å³ per formula unit, formation energy -31.28 eV per formula unit

### LiH4CNSO2
Space group Pnma (No. 62), 40 atoms in the conventional cell
Cell: a = 5.661 Å, b = 8.039 Å, c = 9.565 Å
Li ×4 at 0.1030 0.2500 0.7187
H ×8 at 0.6852 0.5638 0.0825
H ×8 at 0.6612 0.4739 0.2256
C ×4 at 0.4605 0.2500 0.4656
S ×4 at 0.7046 0.2500 0.3705
N ×4 at 0.2935 0.2500 0.5380
O ×8 at 0.6668 0.5828 0.1816
Volume 108.8 Å³ per formula unit, formation energy -8.68 eV per formula unit

### Cr5Te8
Space group P-3m1 (No. 164), 13 atoms in the conventional cell
Cell: a = 7.802 Å, c = 6.031 Å
Cr ×3 at 0.5000 0.5000 0.5000
Cr ×1 at 0.0000 0.0000 0.0000
Cr ×1 at 0.0000 0.0000 0.5000
Te ×2 at 0.6667 0.3333 0.7480
Te ×6 at 0.1685 0.3370 0.7523
Volume 317.9 Å³ per formula unit, formation energy -4.41 eV per formula unit

### Ba2SrCrO6
Space group Fm-3m (No. 225), 40 atoms in the conventional cell
Cell: a = 8.379 Å
Ba ×8 at 0.2500 0.7500 0.7500
Sr ×4 at 0.0000 0.5000 0.0000
Cr ×4 at 0.0000 0.5000 0.5000
O ×24 at 0.2189 0.0000 0.0000
Volume 147.1 Å³ per formula unit, formation energy -25.29 eV per formula unit
Same arrangement of atoms: CsRb2CoF6, Cs2RbAuF6, TbEu2GeO6, K2TlGaF6